Relaxed crystal structures (calculated, machine-learned potential, ±1.2 kcal/mol per atom)

Ta3Si
Space group P4_2/n (No. 86), 32 atoms in the conventional cell, origin choice 2
Cell: a = 10.169 Å, c = 5.161 Å
Ta ×8 at 0.3951 0.2697 0.5226; neighbours 4 Si at 2.58–2.69 Å, 12 Ta at 2.87–4.04 Å
Ta ×8 at 0.8356 0.1490 0.2793; neighbours 2 Si at 2.59–2.64 Å, 13 Ta at 2.69–4.04 Å
Ta ×8 at 0.5639 0.4638 0.7628; neighbours 3 Si at 2.56–2.81 Å, 11 Ta at 2.87–3.64 Å
Si ×8 at 0.5448 0.7186 0.9704; neighbours 9 Ta at 2.56–2.81 Å
Volume 66.7 Å³ per formula unit, formation energy -45 kcal/mol

VCr2C2
Space group Cmcm (No. 63), 20 atoms in the conventional cell
Cell: a = 2.861 Å, b = 9.208 Å, c = 7.074 Å
V ×4 at 0.5000 0.4055 0.2500; neighbours 4 C at 1.97–2.00 Å, 10 Cr at 2.73–2.88 Å, 2 V at 2.86 Å
Cr ×8 at 0.5000 0.1409 0.0726; neighbours 5 C at 2.00–2.48 Å, 6 Cr at 2.51–2.86 Å, 5 V at 2.73–2.88 Å
C ×4 at 0.5000 0.2465 0.7500; neighbours 2 V at 2.00 Å, 6 Cr at 2.17–2.48 Å
C ×4 at 0.5000 0.5000 0.0000; neighbours 2 V at 1.97 Å, 4 Cr at 2.00 Å
Volume 46.6 Å³ per formula unit, formation energy -22 kcal/mol

* * *

Relaxed crystal structures (±0.05 eV/atom)

MgIr2Si
Space group Fm-3m (No. 225), 16 atoms in the conventional cell
Cell: a = 5.960 Å
Mg ×4 at 0.0000 0.0000 0.0000; neighbours 8 Ir at 2.58 Å, 6 Si at 2.98 Å
Si ×4 at 0.0000 0.5000 0.0000; neighbours 8 Ir at 2.58 Å, 6 Mg at 2.98 Å
Ir ×8 at 0.7500 0.2500 0.2500; neighbours 4 Si at 2.58 Å, 4 Mg at 2.58 Å, 6 Ir at 2.98 Å
Volume 52.9 Å³ per formula unit, formation energy -0.503 eV/atom
Same arrangement of atoms: RbNa2Bi, Er2OsPd, LiTbTl2, Li2ZnCd

Cs3ErCl6
Space group C2/c (No. 15), 80 atoms in the conventional cell
Cell: a = 26.565 Å, b = 8.076 Å, c = 12.873 Å, β = 99.83 °
Cs ×8 at 0.9485 0.2479 0.0661; neighbours 11 Cl at 3.55–4.31 Å
Cs ×8 at 0.8465 0.3156 0.3546; neighbours 8 Cl at 3.33–3.64 Å
Cs ×8 at 0.6619 0.3131 0.3000; neighbours 8 Cl at 3.36–3.70 Å
Er ×4 at 0.0000 0.7843 0.2500; neighbours 6 Cl at 2.59–2.63 Å
Er ×4 at 0.7500 0.2500 0.0000; neighbours 6 Cl at 2.61 Å
Cl ×8 at 0.8263 0.4433 0.0795; neighbours 1 Er at 2.62 Å, 4 Cs at 3.36–3.64 Å
Cl ×8 at 0.5560 0.0560 0.1821; neighbours 1 Er at 2.61 Å, 5 Cs at 3.33–4.10 Å
Cl ×8 at 0.6791 0.4561 0.0352; neighbours 1 Er at 2.61 Å, 4 Cs at 3.35–3.79 Å
Cl ×8 at 0.5566 0.4775 0.6914; neighbours 1 Er at 2.63 Å, 5 Cs at 3.36–3.95 Å
Cl ×8 at 0.5575 0.2817 0.4342; neighbours 1 Er at 2.59 Å, 5 Cs at 3.48–4.31 Å
Cl ×8 at 0.7500 0.1141 0.1846; neighbours 1 Er at 2.62 Å, 4 Cs at 3.36–3.49 Å
Volume 340.1 Å³ per formula unit, formation energy -2.531 eV/atom